Crystal structure (computed, from a machine-learned potential, ±0.7 kcal/mol per atom)

CsSe
Space group Pm-3m (No. 221), 2 atoms in the conventional cell
Cell: a = 4.233 Å
Cs ×1; neighbours 8 Se at 3.67 Å
Se ×1; neighbours 8 Cs at 3.67 Å
Volume 75.8 Å³ per formula unit, formation energy -32 kcal/mol